## Mg14TFe, T = Ti, V, Mn and Zn, space group Amm2 (No. 38) (calculated, ±5 kJ/mol per atom)

| compound | a (Å) | b (Å) | c (Å) | volume per formula unit (Å³) | T–Mg distance (Å) | formation energy from the elements (kJ/mol) |
| --- | --- | --- | --- | --- | --- | --- |
| Mg14TiFe | 10.018 | 6.178 | 10.955 | 339.0 | 2.99 | 159 |
| Mg14VFe | 9.993 | 6.188 | 10.866 | 336.0 | 2.95 | 218 |
| Mg14MnFe | 10.017 | 6.229 | 10.830 | 337.9 | 2.96 | 145 |
| Mg14ZnFe | 9.993 | 6.279 | 10.741 | 337.0 | 2.92 | 111 |

## Mg14AFe, A = Ti, Zr and Hf, space group Amm2 (No. 38)

compound,a (Å),b (Å),c (Å),A–Mg distance (Å),energy of formation (kJ/mol)
Mg14TiFe,10.018,6.178,10.955,2.99,159
Mg14ZrFe,10.075,6.178,11.110,3.06,127
Mg14HfFe,10.078,6.153,11.080,3.05,152